Relaxed crystal structures (calculated, machine-learned potential, ±3 kJ/mol per atom)

TlCoCl3
Space group C2/m (No. 12), 20 atoms in the conventional cell
Cell: a = 11.841 Å, b = 6.835 Å, c = 5.918 Å, β = 90.36 °
Tl ×4 at 0.3331 0.0000 0.2514
Co ×2 at 0.5000 0.5000 0.0000
Co ×2 at 0.0000 0.0000 0.5000
Cl ×4 at 0.3370 0.5000 0.2476
Cl ×8 at 0.0814 0.7556 0.2511
Volume 119.7 Å³ per formula unit, formation energy -527 kJ/mol

TlCoCl3
Space group P6_3/mmc (No. 194), 10 atoms in the conventional cell
Cell: a = 6.836 Å, c = 5.917 Å
Tl ×2 at 0.3333 0.6667 0.2500
Co ×2 at 0.0000 0.0000 0.5000
Cl ×6 at 0.8370 0.6740 0.2500
Volume 119.7 Å³ per formula unit, formation energy -527 kJ/mol
Same arrangement of atoms: CsVI3, CsFeCl3

CoW2Cl10
Space group C2/c (No. 15), 52 atoms in the conventional cell
Cell: a = 6.067 Å, b = 16.564 Å, c = 11.785 Å, β = 100.17 °
Co ×4 at 0.5000 0.0560 0.7500
W ×4 at 0.5000 0.4324 0.7500
W ×4 at 0.5000 0.2715 0.7500
Cl ×8 at 0.8707 0.1475 0.3898
Cl ×8 at 0.6444 0.0530 0.1342
Cl ×8 at 0.6534 0.2423 0.1397
Cl ×8 at 0.3720 0.4587 0.3621
Cl ×8 at 0.8891 0.3386 0.3672
Volume 291.4 Å³ per formula unit, formation energy -1244 kJ/mol

---

Relaxed crystal structures (±0.05 eV/atom)

### CoW6Cl14
Space group Pn-3 (No. 201), 84 atoms in the conventional cell, origin choice 2
Cell: a = 12.481 Å
Co ×4 at 0.5000 0.0000 0.0000; neighbours 6 Cl at 2.45 Å
W ×24 at 0.8569 0.9719 0.0231; neighbours 5 Cl at 2.45–2.50 Å, 4 W at 2.60 Å
Cl ×24 at 0.6701 0.9232 0.0603; neighbours 1 Co at 2.45 Å, 1 W at 2.45 Å
Cl ×8 at 0.1415 0.3585 0.3585; neighbours 3 W at 2.50 Å
Cl ×24 at 0.8159 0.1325 0.9136; neighbours 3 W at 2.47 Å
Volume 486.1 Å³ per formula unit, formation energy −0.894 eV/atom

---

### CoZr6Cl15
Space group Im-3m (No. 229), 44 atoms in the conventional cell
Cell: a = 10.137 Å
Zr ×12 at 0.5000 0.5000 0.7409; neighbours 5 Cl at 2.53–2.63 Å
Co ×2 at 0.0000 0.0000 0.0000
Cl ×24 at 0.2504 0.5000 0.2504; neighbours 2 Zr at 2.53 Å
Cl ×6 at 0.0000 0.0000 0.5000; neighbours 2 Zr at 2.63 Å
Volume 520.9 Å³ per formula unit, formation energy −1.939 eV/atom

---

### CrCl3
Space group P1 (No. 1), 24 atoms in the conventional cell
Cell: a = 7.650 Å, b = 7.833 Å, c = 11.378 Å, α = 108.03 °, β = 107.45 °, γ = 92.41 °
Cr ×1 at 0.8411 0.3365 0.6572; neighbours 4 Cl at 2.13–2.34 Å
Cr ×1 at 0.8817 0.8958 0.7847; neighbours 6 Cl at 2.30–2.41 Å
Cr ×1 at 0.4732 0.9817 0.9649; neighbours 6 Cl at 2.30–2.38 Å
Cr ×1 at 0.4994 0.5608 0.1246; neighbours 5 Cl at 2.28–2.34 Å
Cr ×1 at 0.1548 0.6408 0.2812; neighbours 6 Cl at 2.19–2.45 Å
Cr ×1 at 0.0453 0.0577 0.1198; neighbours 6 Cl at 2.32–2.36 Å
Cl ×1 at 0.1095 0.9407 0.2923; neighbours 2 Cr at 2.35 Å
Cl ×1 at 0.1715 0.3407 0.2866; neighbours 2 Cr at 2.36–2.38 Å
Cl ×1 at 0.6640 0.3670 0.7736; neighbours 1 Cr at 2.13 Å
Cl ×1 at 0.1364 0.3960 0.7284; neighbours 1 Cr at 2.13 Å
Cl ×1 at 0.1895 0.8724 0.7922; neighbours 2 Cr at 2.35 Å
Cl ×1 at 0.5764 0.9154 0.7807; neighbours 2 Cr at 2.33–2.37 Å
Cl ×1 at 0.9259 0.7803 0.9527; neighbours 2 Cr at 2.30–2.32 Å
Cl ×1 at 0.9788 0.1727 0.9491; neighbours 2 Cr at 2.30–2.32 Å
Cl ×1 at 0.5088 0.6824 0.9669; neighbours 2 Cr at 2.29–2.38 Å
Cl ×1 at 0.4474 0.2785 0.9599; neighbours 2 Cr at 2.34–2.36 Å
Cl ×1 at 0.8171 0.5535 0.1974; neighbours 2 Cr at 2.33–2.45 Å
Cl ×1 at 0.1869 0.5553 0.0699; neighbours 2 Cr at 2.28–2.38 Å
Cl ×1 at 0.7880 0.6047 0.6121; neighbours 2 Cr at 2.34–2.41 Å
Cl ×1 at 0.8305 0.0231 0.6119; neighbours 2 Cr at 2.34–2.41 Å
Cl ×1 at 0.1784 0.7252 0.4883; neighbours 1 Cr at 2.19 Å
Cl ×1 at 0.4881 0.6984 0.3322; neighbours 2 Cr at 2.30–2.43 Å
Cl ×1 at 0.3538 0.0277 0.1335; neighbours 2 Cr at 2.30–2.34 Å
Cl ×1 at 0.7532 0.0928 0.1397; neighbours 2 Cr at 2.33–2.35 Å
Volume 101.9 Å³ per formula unit, formation energy −1.203 eV/atom

---

### CrCl
Space group P6_3mc (No. 186), 4 atoms in the conventional cell
Cell: a = 3.551 Å, c = 7.829 Å
Cr ×2 at 0.3333 0.6667 0.3403; neighbours 4 Cl at 2.39–2.55 Å
Cl ×2 at 0.3333 0.6667 0.0347; neighbours 4 Cr at 2.39–2.55 Å
Volume 42.8 Å³ per formula unit, formation energy −0.399 eV/atom

---

### CsCrCl3
Space group C2/c (No. 15), 20 atoms in the conventional cell
Cell: a = 7.216 Å, b = 12.255 Å, c = 6.181 Å, β = 91.80 °
Cs ×4 at 0.5000 0.8368 0.2500; neighbours 12 Cl at 3.56–3.86 Å
Cr ×4 at 0.5000 0.5000 0.5000; neighbours 6 Cl at 2.40–2.72 Å
Cl ×8 at 0.7583 0.9159 0.7841; neighbours 2 Cr at 2.40–2.72 Å, 4 Cs at 3.56–3.86 Å
Cl ×4 at 0.5000 0.3470 0.2500; neighbours 2 Cr at 2.43 Å, 4 Cs at 3.61–3.82 Å
Volume 136.6 Å³ per formula unit, formation energy −1.838 eV/atom

---

### Cs3Cr2Cl9
Space group P6_3/mmc (No. 194), 28 atoms in the conventional cell
Cell: a = 7.121 Å, c = 17.698 Å
Cs ×2 at 0.0000 0.0000 0.7500; neighbours 12 Cl at 3.55 Å
Cs ×4 at 0.6667 0.3333 0.9239; neighbours 12 Cl at 3.54–3.82 Å
Cr ×4 at 0.6667 0.3333 0.1612; neighbours 6 Cl at 2.28–2.43 Å
Cl ×6 at 0.4835 0.9670 0.7500; neighbours 2 Cr at 2.43 Å, 4 Cs at 3.57–3.82 Å
Cl ×12 at 0.1776 0.3552 0.9081; neighbours 1 Cr at 2.28 Å, 4 Cs at 3.54–3.57 Å
Volume 388.6 Å³ per formula unit, formation energy −1.904 eV/atom

---

### Cs2CrH2Cl5O
Space group P2_1/m (No. 11), 22 atoms in the conventional cell
Cell: a = 7.345 Å, b = 7.990 Å, c = 9.106 Å, β = 112.54 °
Cs ×2 at 0.0108 0.2500 0.5591; neighbours 9 Cl at 3.30–3.67 Å, 2 O at 3.66–3.73 Å
Cs ×2 at 0.2549 0.7500 0.0109; neighbours 12 Cl at 3.50–4.00 Å, 1 O at 4.02 Å
Cr ×2 at 0.3758 0.2500 0.2666; neighbours 1 O at 2.07 Å, 5 Cl at 2.30–2.37 Å
H ×4 at 0.4700 0.1518 0.5662; neighbours 1 O at 0.98 Å
Cl ×2 at 0.2590 0.2500 0.9938; neighbours 1 Cr at 2.30 Å, 5 Cs at 3.59–4.00 Å
Cl ×4 at 0.1525 0.0452 0.2689; neighbours 1 Cr at 2.32 Å, 4 Cs at 3.30–3.61 Å
Cl ×4 at 0.3922 0.9625 0.7155; neighbours 1 Cr at 2.37 Å, 4 Cs at 3.48–3.64 Å
O ×2 at 0.4933 0.2500 0.5122; neighbours 2 H at 0.98 Å, 1 Cr at 2.07 Å, 3 Cs at 3.66–4.02 Å
Volume 246.8 Å³ per formula unit, formation energy −1.741 eV/atom

---

### Cs2KCrCl6
Space group Fm-3m (No. 225), 40 atoms in the conventional cell
Cell: a = 10.527 Å
Cs ×8 at 0.7500 0.7500 0.2500; neighbours 12 Cl at 3.73 Å
K ×4 at 0.5000 0.0000 0.0000; neighbours 6 Cl at 2.92 Å
Cr ×4 at 0.5000 0.5000 0.0000; neighbours 6 Cl at 2.34 Å
Cl ×24 at 0.7225 0.0000 0.5000; neighbours 1 Cr at 2.34 Å, 1 K at 2.92 Å, 4 Cs at 3.73 Å
Volume 291.7 Å³ per formula unit, formation energy −2.022 eV/atom